# Crystal structures (calculated, machine-learned potential, ±0.05 eV per atom)

KPbH4I3O2
Space group Pna2_1 (No. 33), 44 atoms in the conventional cell
Cell: a = 10.050 Å, b = 22.131 Å, c = 4.529 Å
K ×4; neighbours 2 O at 2.76 Å, 7 I at 3.58–4.21 Å
H ×4; neighbours 1 O at 0.98 Å
H ×4; neighbours 1 O at 0.96 Å
H ×4; neighbours 1 O at 0.96 Å
H ×4; neighbours 1 O at 0.98 Å
Pb ×4; neighbours 6 I at 3.03–3.42 Å
I ×4; neighbours 3 Pb at 3.23–3.42 Å, 1 K at 3.82 Å
I ×4; neighbours 2 Pb at 3.20 Å, 2 K at 3.87–4.21 Å
I ×4; neighbours 1 Pb at 3.03 Å, 4 K at 3.58–3.69 Å
O ×4; neighbours 2 H at 0.96 Å, 2 K at 2.76 Å
O ×4; neighbours 2 H at 0.96–0.98 Å
Volume 251.9 Å³ per formula unit, formation energy -11.95 eV per formula unit

---

K2H2SeI2O10
Space group C2/c (No. 15), 68 atoms in the conventional cell
Cell: a = 20.244 Å, b = 4.849 Å, c = 14.011 Å, β = 132.96 °
K ×8; neighbours 9 O at 2.72–3.20 Å
H ×8; neighbours 1 O at 1.00 Å
Se ×4; neighbours 4 O at 1.63–1.65 Å
I ×8; neighbours 4 O at 1.78–2.41 Å
O ×8; neighbours 1 H at 1.00 Å, 1 I at 1.92 Å, 2 K at 2.82–3.12 Å
O ×8; neighbours 1 I at 1.78 Å, 3 K at 2.72–3.07 Å
O ×8; neighbours 1 I at 1.80 Å, 1 K at 2.85 Å
O ×8; neighbours 1 Se at 1.65 Å, 1 I at 2.41 Å, 1 K at 2.76 Å
O ×8; neighbours 1 Se at 1.63 Å, 2 K at 2.79–3.20 Å
Volume 251.6 Å³ per formula unit, formation energy -17.09 eV per formula unit

---

K2ZnH4I4O14
Space group C2 (No. 5), 50 atoms in the conventional cell
Cell: a = 13.717 Å, b = 7.668 Å, c = 8.222 Å, β = 126.79 °
K ×2; neighbours 8 O at 2.68–3.15 Å
K ×2; neighbours 8 O at 2.73–2.86 Å
Zn ×2; neighbours 6 O at 2.00–2.19 Å
H ×4; neighbours 1 O at 0.98 Å
H ×4; neighbours 1 O at 0.98 Å
I ×4; neighbours 3 O at 1.80–1.82 Å
I ×4; neighbours 3 O at 1.80–1.83 Å
O ×4; neighbours 1 I at 1.82 Å, 1 K at 2.77 Å
O ×4; neighbours 1 I at 1.80 Å, 2 K at 2.71–2.77 Å
O ×4; neighbours 1 I at 1.82 Å, 1 Zn at 2.19 Å, 1 K at 2.85 Å
O ×4; neighbours 1 I at 1.80 Å, 2 K at 2.68–2.73 Å
O ×4; neighbours 1 I at 1.80 Å, 1 K at 2.86 Å
O ×4; neighbours 1 I at 1.83 Å, 1 Zn at 2.10 Å, 1 K at 3.15 Å
O ×2; neighbours 2 H at 0.98 Å, 1 Zn at 2.00 Å
O ×2; neighbours 2 H at 0.98 Å, 1 Zn at 2.05 Å
Volume 346.3 Å³ per formula unit, formation energy -23.86 eV per formula unit

---

Li3H4N2I
Space group Cmc2_1 (No. 36), 80 atoms in the conventional cell
Cell: a = 7.119 Å, b = 12.052 Å, c = 11.399 Å
Li ×8; neighbours 3 N at 2.00–2.08 Å, 1 I at 2.80 Å
Li ×4; neighbours 3 N at 2.09–2.27 Å, 1 I at 2.79 Å
Li ×8; neighbours 2 N at 2.07–2.14 Å, 2 I at 2.68–3.07 Å
Li ×4; neighbours 3 N at 2.04–2.08 Å, 1 I at 3.14 Å
H ×8; neighbours 1 N at 1.02 Å
H ×4; neighbours 1 N at 1.02 Å
H ×8; neighbours 1 N at 1.02 Å
H ×4; neighbours 1 N at 1.02 Å
H ×8; neighbours 1 N at 1.02 Å
I ×4; neighbours 5 Li at 2.79–3.07 Å
I ×4; neighbours 3 Li at 2.68–3.14 Å
N ×8; neighbours 2 H at 1.02 Å, 4 Li at 2.04–2.09 Å
N ×4; neighbours 2 H at 1.02 Å, 4 Li at 2.06–2.14 Å
N ×4; neighbours 2 H at 1.02 Å, 4 Li at 2.00–2.27 Å
Volume 122.3 Å³ per formula unit, formation energy -6.83 eV per formula unit

---

LiH3NI
Space group P2_1 (No. 4), 12 atoms in the conventional cell
Cell: a = 4.478 Å, b = 5.969 Å, c = 7.450 Å, β = 107.24 °
Li ×2; neighbours 1 N at 2.00 Å, 3 I at 2.78 Å
H ×2; neighbours 1 N at 1.02 Å
H ×2; neighbours 1 N at 1.02 Å
H ×2; neighbours 1 N at 1.02 Å
I ×2; neighbours 3 Li at 2.78 Å
N ×2; neighbours 3 H at 1.02 Å, 1 Li at 2.00 Å
Volume 95.1 Å³ per formula unit, formation energy -4.41 eV per formula unit

---

LiH6IO7
Space group P-1 (No. 2), 30 atoms in the conventional cell
Cell: a = 5.576 Å, b = 5.724 Å, c = 9.583 Å, α = 101.51 °, β = 95.32 °, γ = 114.85 °
Li ×2; neighbours 6 O at 1.98–2.28 Å
H ×2; neighbours 1 O at 0.98 Å
H ×2; neighbours 1 O at 0.98 Å
H ×2; neighbours 1 O at 0.99 Å
H ×2; neighbours 1 O at 1.00 Å
H ×2; neighbours 1 O at 0.98 Å
H ×2; neighbours 1 O at 0.97 Å
I ×2; neighbours 6 O at 1.79–1.92 Å
O ×2; neighbours 1 H at 0.98 Å, 1 I at 1.91 Å, 1 Li at 2.19 Å
O ×2; neighbours 2 H at 0.97 Å, 2 Li at 1.98–2.02 Å
O ×2; neighbours 1 H at 0.99 Å, 1 I at 1.92 Å
O ×2; neighbours 1 I at 1.79 Å, 2 Li at 2.11–2.28 Å
O ×2; neighbours 1 H at 1.00 Å, 1 I at 1.91 Å
O ×2; neighbours 1 I at 1.80 Å
O ×2; neighbours 1 H at 0.98 Å, 1 I at 1.91 Å, 1 Li at 2.09 Å
Volume 133.3 Å³ per formula unit, formation energy -14.89 eV per formula unit

---

H4NI
Space group P4/nmm (No. 129), 12 atoms in the conventional cell
Cell: a = 6.071 Å, c = 4.308 Å
H ×8; neighbours 1 N at 1.03 Å
I ×2
N ×2; neighbours 4 H at 1.03 Å
Volume 79.4 Å³ per formula unit, formation energy -2.78 eV per formula unit
Same arrangement of atoms: H4NBr

---

H3N2I3
Space group P2_1/m (No. 11), 16 atoms in the conventional cell
Cell: a = 6.251 Å, b = 7.467 Å, c = 7.020 Å, β = 97.97 °
H ×4; neighbours 1 N at 1.02 Å
H ×2; neighbours 1 N at 1.02 Å
I ×2; neighbours 1 N at 2.11 Å, 1 I at 3.30 Å
I ×2; neighbours 2 N at 2.18–2.47 Å, 1 I at 3.30 Å
I ×2; neighbours 2 N at 2.30 Å
N ×2; neighbours 4 I at 2.11–2.30 Å
N ×2; neighbours 3 H at 1.02 Å, 1 I at 2.47 Å
Volume 162.2 Å³ per formula unit, formation energy 1.23 eV per formula unit